## Crystal structures (calculated, machine-learned potential, ±0.03 eV/atom)

### Sm4InSbS9
Space group P4_32_12 (No. 96), 120 atoms in the conventional cell
Cell: a = 9.962 Å, c = 27.511 Å
Sm ×8 at 0.0599 0.7249 0.1616; neighbours 8 S at 2.75–3.75 Å
Sm ×8 at 0.3491 0.9878 0.1970; neighbours 8 S at 2.77–3.66 Å
Sm ×8 at 0.7343 0.5014 0.2002; neighbours 9 S at 2.74–3.65 Å
Sm ×8 at 0.0576 0.2728 0.1566; neighbours 8 S at 2.75–3.69 Å
In ×8 at 0.7956 0.9868 0.2041; neighbours 4 S at 2.43–2.47 Å
Sb ×8 at 0.8580 0.0085 0.0562; neighbours 4 S at 2.43–2.88 Å
S ×8 at 0.2075 0.1988 0.2422; neighbours 1 In at 2.43 Å, 4 Sm at 2.82–3.75 Å
S ×8 at 0.7982 0.6900 0.1285; neighbours 4 Sm at 2.75–2.80 Å
S ×8 at 0.2991 0.1742 0.1231; neighbours 4 Sm at 2.75–2.80 Å
S ×4 at 0.8017 0.1983 0.2500; neighbours 2 In at 2.46 Å, 4 Sm at 3.38–3.69 Å
S ×8 at 0.6003 0.9949 0.1508; neighbours 1 In at 2.44 Å, 3 Sm at 2.81–2.83 Å
S ×8 at 0.0224 0.1882 0.0502; neighbours 1 Sb at 2.43 Å, 4 Sm at 2.80–3.66 Å
S ×8 at 0.0046 0.5001 0.2185; neighbours 4 Sm at 2.74–2.88 Å
S ×8 at 0.8222 0.0122 0.9616; neighbours 2 Sb at 2.46–2.63 Å, 3 Sm at 2.84–3.56 Å
S ×8 at 0.9910 0.9954 0.1489; neighbours 1 In at 2.47 Å, 3 Sm at 2.80–3.65 Å, 1 Sb at 2.88 Å
S ×4 at 0.1825 0.8175 0.2500; neighbours 4 Sm at 2.79–2.87 Å
Volume 341.3 Å³ per formula unit, formation energy -1.781 eV/atom

---

### Sc3InS6
Space group Pnnm (No. 58), 40 atoms in the conventional cell
Cell: a = 12.840 Å, b = 15.880 Å, c = 3.637 Å
Sc ×4 at 0.5372 0.7731 0.0000; neighbours 8 S at 2.62–2.78 Å
Sc ×4 at 0.7513 0.6097 0.0000; neighbours 8 S at 2.59–3.00 Å
Sc ×4 at 0.8096 0.8539 0.5000; neighbours 7 S at 2.57–2.78 Å
In ×2 at 0.5000 0.5000 0.5000; neighbours 6 S at 2.52–2.57 Å
In ×2 at 0.0000 0.5000 0.0000; neighbours 6 S at 2.43–2.66 Å
S ×4 at 0.9018 0.5929 0.5000; neighbours 2 In at 2.66 Å, 3 Sc at 2.67–2.75 Å
S ×4 at 0.8015 0.9782 0.0000; neighbours 1 In at 2.57 Å, 4 Sc at 2.69–2.85 Å
S ×4 at 0.6117 0.8766 0.5000; neighbours 1 In at 2.43 Å, 3 Sc at 2.57–2.63 Å
S ×4 at 0.6830 0.7120 0.5000; neighbours 5 Sc at 2.59–2.78 Å
S ×4 at 0.8838 0.7540 0.0000; neighbours 5 Sc at 2.60–2.85 Å
S ×4 at 0.5174 0.6090 0.0000; neighbours 2 In at 2.52 Å, 3 Sc at 2.62–3.00 Å
Volume 185.4 Å³ per formula unit, formation energy -1.732 eV/atom